## Relaxed crystal structures (calculated, from a machine-learned potential, ±1.2 kcal/mol per atom)

### Sm2AlGe3
Space group Pnma (No. 62), 24 atoms in the conventional cell
Cell: a = 6.788 Å, b = 4.231 Å, c = 17.939 Å
Sm ×4; neighbours 9 Ge at 3.00–3.28 Å, 2 Al at 3.38 Å, 7 Sm at 3.78–4.23 Å
Sm ×4; neighbours 7 Ge at 3.00–3.10 Å, 3 Al at 3.29–3.34 Å, 7 Sm at 3.81–4.34 Å
Al ×4; neighbours 4 Ge at 2.55–2.65 Å, 5 Sm at 3.29–3.38 Å
Ge ×4; neighbours 3 Al at 2.55–2.65 Å, 4 Sm at 3.04–3.06 Å
Ge ×4; neighbours 2 Ge at 2.55–2.57 Å, 6 Sm at 3.00–3.28 Å
Ge ×4; neighbours 2 Ge at 2.55–2.57 Å, 1 Al at 2.56 Å, 6 Sm at 3.03–3.13 Å
Volume 128.8 Å³ per formula unit, formation energy -106 kcal/mol

---

### SrAl2Ge2
Space group P-3m1 (No. 164), 5 atoms in the conventional cell
Cell: a = 4.214 Å, c = 7.424 Å
Sr ×1; neighbours 6 Ge at 3.16 Å, 6 Al at 3.69 Å, 6 Sr at 4.21 Å
Al ×2; neighbours 4 Ge at 2.55–2.63 Å, 3 Sr at 3.69 Å
Ge ×2; neighbours 4 Al at 2.55–2.63 Å, 3 Sr at 3.16 Å
Volume 114.2 Å³ per formula unit, formation energy -53 kcal/mol

---

### Sr2Al7Ge
Space group P4mm (No. 99), 10 atoms in the conventional cell
Cell: a = 4.465 Å, c = 10.922 Å
Sr ×1; neighbours 12 Al at 3.40–3.52 Å, 4 Ge at 3.40 Å, 4 Sr at 4.46 Å
Sr ×1; neighbours 16 Al at 3.40–3.56 Å, 4 Sr at 4.46 Å
Al ×2; neighbours 2 Al at 2.64 Å, 2 Ge at 2.66 Å, 4 Sr at 3.52–3.56 Å
Al ×2; neighbours 4 Al at 2.66 Å, 4 Sr at 3.52 Å
Al ×1; neighbours 5 Al at 2.61–2.67 Å, 4 Sr at 3.40 Å
Al ×1; neighbours 5 Al at 2.61–2.64 Å, 4 Sr at 3.44 Å
Al ×1; neighbours 1 Ge at 2.55 Å, 4 Al at 2.66 Å, 4 Sr at 3.40 Å
Ge ×1; neighbours 5 Al at 2.55–2.66 Å, 4 Sr at 3.40 Å
Volume 217.7 Å³ per formula unit, formation energy -66 kcal/mol

---

### Sr3Al2Ge2
Space group Immm (No. 71), 14 atoms in the conventional cell
Cell: a = 4.221 Å, b = 4.820 Å, c = 19.143 Å
Sr ×4; neighbours 2 Al at 3.31 Å, 5 Ge at 3.31–3.33 Å, 10 Sr at 4.06–4.82 Å
Sr ×2; neighbours 8 Al at 3.45 Å, 4 Ge at 3.62 Å, 8 Sr at 4.12–4.82 Å
Al ×4; neighbours 1 Al at 2.54 Å, 2 Ge at 2.55 Å, 6 Sr at 3.31–3.45 Å
Ge ×4; neighbours 2 Al at 2.55 Å, 7 Sr at 3.31–3.62 Å
Volume 194.7 Å³ per formula unit, formation energy -92 kcal/mol

---

### SrAlGe
Space group P-6m2 (No. 187), 3 atoms in the conventional cell
Cell: a = 4.285 Å, c = 4.713 Å
Sr ×1; neighbours 6 Ge at 3.42 Å, 6 Al at 3.42 Å, 8 Sr at 4.29–4.71 Å
Al ×1; neighbours 3 Ge at 2.47 Å, 6 Sr at 3.42 Å
Ge ×1; neighbours 3 Al at 2.47 Å, 6 Sr at 3.42 Å
Volume 74.9 Å³ per formula unit, formation energy -36 kcal/mol
Same arrangement of atoms: CaBeGe, EuGaSi

---

### Tb2AlGe3
Space group Pnma (No. 62), 24 atoms in the conventional cell
Cell: a = 6.751 Å, b = 4.156 Å, c = 17.681 Å
Tb ×4; neighbours 9 Ge at 2.95–3.28 Å, 2 Al at 3.33 Å, 7 Tb at 3.74–4.16 Å
Tb ×4; neighbours 7 Ge at 2.94–3.04 Å, 3 Al at 3.27–3.31 Å, 7 Tb at 3.74–4.28 Å
Al ×4; neighbours 4 Ge at 2.54–2.65 Å, 5 Tb at 3.27–3.33 Å
Ge ×4; neighbours 3 Al at 2.54–2.65 Å, 4 Tb at 2.97–3.04 Å
Ge ×4; neighbours 2 Ge at 2.55–2.60 Å, 1 Al at 2.55 Å, 6 Tb at 2.99–3.08 Å
Ge ×4; neighbours 2 Ge at 2.55–2.60 Å, 6 Tb at 2.94–3.28 Å
Volume 124.0 Å³ per formula unit, formation energy -103 kcal/mol